Reaction energies between solids at 0 K (computed)

2 PbF2 + RhF3 = Pb2RhF7
Formation energies (eV): PbF2 -6.965; RhF3 -6.570; Pb2RhF7 -20.978.
ΔE = 1×(-20.978) − 2×(-6.965) − 1×(-6.570) ≈ -0.48 ± 0.07 eV

Al2O3 + 2 Dy2O3 = Dy4Al2O9
Formation energies (eV): Al2O3 -17.463; Dy2O3 -19.395; Dy4Al2O9 -56.392.
ΔE = 1×(-56.392) − 1×(-17.463) − 2×(-19.395) ≈ -0.14 ± 0.2 eV

MoO3 + Rh2O3 = Rh2MoO6
Formation energies (eV): MoO3 -7.80; Rh2O3 -4.28; Rh2MoO6 -12.13.
ΔE = 1×(-12.13) − 1×(-7.80) − 1×(-4.28) = -0.05 ± 0.15 eV

Ag2S + 5 Al2S3 = 2 AgAl5S8
Formation energies (eV): Ag2S -0.309; Al2S3 -6.615; AgAl5S8 -16.687.
ΔE = 2×(-16.687) − 1×(-0.309) − 5×(-6.615) ≈ 0.01 ± 0.6 eV

2 MoO3 + MgO = MgMo2O7
Formation energies (eV): MoO3 -7.804; MgO -6.257; MgMo2O7 -22.249.
ΔE = 1×(-22.249) − 2×(-7.804) − 1×(-6.257) ≈ -0.38 ± 0.17 eV

5 Ce2S3 + K2S = 2 KCe5S8
Formation energies (eV): Ce2S3 -12.323; K2S -3.761; KCe5S8 -33.209.
ΔE = 2×(-33.209) − 5×(-12.323) − 1×(-3.761) ≈ -1.04 ± 0.6 eV

KF + 2 ScF3 = KSc2F7
Formation energies (eV): KF -5.888; ScF3 -17.129; KSc2F7 -40.804.
ΔE = 1×(-40.804) − 1×(-5.888) − 2×(-17.129) ≈ -0.66 ± 0.07 eV

Tl2O + Na2O = 2 NaTlO
Formation energies (eV): Tl2O -1.68; Na2O -4.29; NaTlO -3.10.
ΔE = 2×(-3.10) − 1×(-1.68) − 1×(-4.29) = -0.23 ± 0.1 eV

K2O + MgO -> K2MgO2   -0.01 ± 0.08 eV
Zr3N4 + 7 Sr3N2 -> 3 Sr7ZrN6   -3.46 ± 1.4 eV
Al2O3 + 3 Lu2O3 -> 2 Lu3AlO6   0.21 ± 0.3 eV